Crystal structures (calculated, ±0.05 eV/atom)

CuH12N10O8
Space group P-1 (No. 2), 31 atoms in the conventional cell
Cell: a = 6.337 Å, b = 7.349 Å, c = 7.414 Å, α = 96.93 °, β = 111.52 °, γ = 114.06 °
Cu ×1 at 0.0000 0.5000 0.0000
H ×2 at 0.9533 0.1978 0.7385
H ×2 at 0.7078 0.2193 0.1004
H ×2 at 0.9880 0.7016 0.7467
H ×2 at 0.8634 0.1198 0.0301
H ×2 at 0.1464 0.4229 0.7284
H ×2 at 0.2521 0.3370 0.9180
N ×2 at 0.0965 0.3481 0.8250
N ×2 at 0.4116 0.1907 0.6100
N ×2 at 0.8830 0.2558 0.1042
N ×2 at 0.3311 0.1260 0.4026
N ×2 at 0.5050 0.7469 0.6603
O ×2 at 0.3985 0.2050 0.1498
O ×2 at 0.7201 0.3915 0.4521
O ×2 at 0.4460 0.6242 0.2815
O ×2 at 0.6889 0.9523 0.3279
Volume 278.1 Å³ per formula unit, formation energy -0.201 eV/atom

---

Ce6Ni6P17
Space group I-43m (No. 217), 58 atoms in the conventional cell
Cell: a = 10.054 Å
Ce ×12 at 0.2094 0.5000 0.5000
Ni ×12 at 0.7500 0.0000 0.5000
P ×24 at 0.7982 0.5685 0.2018
P ×8 at 0.7882 0.7882 0.2118
P ×2 at 0.5000 0.5000 0.5000
Volume 508.1 Å³ per formula unit, formation energy -0.995 eV/atom

---

Sn3P2O8
Space group P2_1/c (No. 14), 52 atoms in the conventional cell
Cell: a = 11.033 Å, b = 4.803 Å, c = 16.318 Å, β = 93.97 °
Sn ×4 at 0.8556 0.3728 0.0384
Sn ×4 at 0.5213 0.2184 0.3629
Sn ×4 at 0.2004 0.2565 0.2152
P ×4 at 0.3516 0.1923 0.0259
P ×4 at 0.9774 0.2913 0.3517
O ×4 at 0.3505 0.8782 0.0464
O ×4 at 0.3742 0.2370 0.9353
O ×4 at 0.4506 0.3230 0.0844
O ×4 at 0.2257 0.3136 0.0403
O ×4 at 0.9563 0.6060 0.3519
O ×4 at 0.8695 0.3390 0.8017
O ×4 at 0.9857 0.3229 0.9413
O ×4 at 0.1009 0.2856 0.8215
Volume 215.7 Å³ per formula unit, formation energy -2.098 eV/atom